Relaxed crystal structure (calculated, from a machine-learned potential, ±3 kJ/mol per atom)

### AlCl3O6
Space group P1 (No. 1), 20 atoms in the conventional cell
Cell: a = 5.445 Å, b = 9.344 Å, c = 9.358 Å, α = 109.08 °, β = 100.53 °, γ = 100.37 °
Al ×1 at 0.4474 0.8995 0.9975; neighbours 4 O at 1.82–1.84 Å, 1 Cl at 2.07 Å
Al ×1 at 0.9470 0.9977 0.8994; neighbours 4 O at 1.82–1.84 Å, 1 Cl at 2.07 Å
Cl ×1 at 0.9874 0.6242 0.4295; neighbours 1 Cl at 1.99 Å
Cl ×1 at 0.0843 0.1410 0.7878; neighbours 1 Al at 2.07 Å
Cl ×1 at 0.7442 0.7481 0.5053; neighbours 1 Cl at 1.99 Å
Cl ×1 at 0.2440 0.5055 0.7481; neighbours 1 Cl at 1.99 Å
Cl ×1 at 0.5858 0.7876 0.1405; neighbours 1 Al at 2.07 Å
Cl ×1 at 0.4882 0.4310 0.6248; neighbours 1 Cl at 1.99 Å
O ×1 at 0.9175 0.5141 0.9978; neighbours 1 O at 1.21 Å
O ×1 at 0.1059 0.8397 0.8968; neighbours 2 Al at 1.82–1.84 Å
O ×1 at 0.2380 0.9931 0.4137; neighbours 1 O at 1.21 Å
O ×1 at 0.1804 0.3270 0.2114; neighbours 1 O at 1.21 Å
O ×1 at 0.6907 0.0564 0.9892; neighbours 2 Al at 1.82 Å
O ×1 at 0.8532 0.2042 0.4240; neighbours 1 O at 1.21 Å
O ×1 at 0.6057 0.8968 0.8396; neighbours 2 Al at 1.82–1.84 Å
O ×1 at 0.7370 0.4146 0.9928; neighbours 1 O at 1.21 Å
O ×1 at 0.4154 0.9976 0.5150; neighbours 1 O at 1.21 Å
O ×1 at 0.1911 0.9895 0.0562; neighbours 2 Al at 1.82 Å
O ×1 at 0.3556 0.4218 0.2041; neighbours 1 O at 1.21 Å
O ×1 at 0.6811 0.2108 0.3266; neighbours 1 O at 1.21 Å
Volume 213.7 Å³ per formula unit, formation energy -663 kJ/mol